# Crystal structure (computed, ±0.05 eV per atom)

### YErPd4Sn2
Space group R-3m (No. 166), 24 atoms in the conventional cell
Cell: a = 4.714 Å, c = 23.075 Å
Y ×3 at 0.0000 0.0000 0.5000; neighbours 8 Pd at 2.89–2.91 Å, 6 Sn at 3.33 Å, 6 Er at 4.71 Å, 6 Y at 4.71 Å
Er ×3 at 0.3333 0.6667 0.6667; neighbours 8 Pd at 2.86–2.88 Å, 6 Sn at 3.33 Å, 6 Y at 4.71 Å, 6 Er at 4.71 Å
Sn ×6 at 0.6667 0.3333 0.5833; neighbours 8 Pd at 2.86–2.91 Å, 3 Y at 3.33 Å, 3 Er at 3.33 Å
Pd ×6 at 0.0000 0.0000 0.6262; neighbours 4 Sn at 2.86–2.90 Å, 3 Er at 2.88 Å, 1 Y at 2.91 Å, 6 Pd at 3.30–3.33 Å
Pd ×6 at 0.6667 0.3333 0.4573; neighbours 1 Er at 2.86 Å, 4 Sn at 2.88–2.91 Å, 3 Y at 2.89 Å, 6 Pd at 3.33–3.36 Å
Volume 148.0 Å³ per formula unit, formation energy -7.90 eV per formula unit

---

# Crystal structure (±3 kJ/mol per atom)

Ba2AlTi3O7
Space group P2 (No. 3), 13 atoms in the conventional cell
Cell: a = 3.991 Å, b = 4.193 Å, c = 10.921 Å, β = 99.35 °
Ba ×2 at 0.4230 0.4959 0.8210; neighbours 10 O at 2.84–3.49 Å
Ti ×2 at 0.8739 0.9919 0.6358; neighbours 6 O at 1.87–2.41 Å
Ti ×1 at 0.0000 0.9984 0.0000; neighbours 4 O at 2.00–2.06 Å
Al ×1 at 0.5000 0.3861 0.5000; neighbours 4 O at 1.72–1.84 Å
O ×1 at 0.5000 0.9990 0.0000; neighbours 2 Ti at 2.00 Å, 4 Ba at 2.84–2.86 Å
O ×2 at 0.8124 0.5111 0.6183; neighbours 1 Al at 1.72 Å, 2 Ti at 2.04–2.20 Å, 2 Ba at 2.90–3.01 Å
O ×2 at 0.3228 0.0605 0.5833; neighbours 1 Al at 1.84 Å, 3 Ti at 1.99–2.41 Å, 2 Ba at 3.15–3.49 Å
O ×2 at 0.9159 0.9988 0.8092; neighbours 2 Ti at 1.87–2.06 Å, 4 Ba at 2.88–2.91 Å
Volume 180.3 Å³ per formula unit, formation energy -3569 kJ/mol